Crystal structures (computed, ±3 kJ/mol per atom)

C2PN3S2
Space group P-1 (No. 2), 48 atoms in the conventional cell
Cell: a = 7.804 Å, b = 10.131 Å, c = 11.517 Å, α = 100.64 °, β = 98.70 °, γ = 91.67 °
P ×2 at 0.8121 0.1575 0.3661; neighbours 4 N at 1.58–1.66 Å
P ×2 at 0.0249 0.7601 0.8066; neighbours 4 N at 1.57–1.64 Å
P ×2 at 0.9280 0.9702 0.1941; neighbours 4 N at 1.58–1.65 Å
C ×2 at 0.7703 0.1498 0.7838; neighbours 1 N at 1.21 Å, 1 S at 1.55 Å
C ×2 at 0.2619 0.4141 0.2895; neighbours 1 N at 1.20 Å, 1 S at 1.56 Å
C ×2 at 0.4773 0.1447 0.4164; neighbours 1 N at 1.20 Å, 1 S at 1.56 Å
C ×2 at 0.9941 0.2845 0.5721; neighbours 1 N at 1.21 Å, 1 S at 1.55 Å
C ×2 at 0.8243 0.4046 0.0496; neighbours 1 N at 1.20 Å, 1 S at 1.56 Å
C ×2 at 0.6679 0.8579 0.0083; neighbours 1 N at 1.20 Å, 1 S at 1.56 Å
S ×2 at 0.3979 0.5287 0.3581; neighbours 1 C at 1.56 Å
S ×2 at 0.1147 0.3982 0.6572; neighbours 1 C at 1.55 Å
S ×2 at 0.4271 0.8288 0.2228; neighbours 1 C at 1.55 Å
S ×2 at 0.5161 0.8243 0.9003; neighbours 1 C at 1.56 Å
S ×2 at 0.6950 0.8845 0.5370; neighbours 1 C at 1.56 Å
S ×2 at 0.2645 0.4760 0.9982; neighbours 1 C at 1.56 Å
N ×2 at 0.6058 0.1718 0.3780; neighbours 1 C at 1.20 Å, 1 P at 1.64 Å
N ×2 at 0.8634 0.2708 0.2977; neighbours 2 P at 1.58 Å
N ×2 at 0.9956 0.9114 0.8581; neighbours 2 P at 1.57 Å
N ×2 at 0.8341 0.6780 0.7668; neighbours 1 C at 1.20 Å, 1 P at 1.64 Å
N ×2 at 0.8459 0.0073 0.3127; neighbours 2 P at 1.58 Å
N ×2 at 0.2164 0.1262 0.9082; neighbours 1 C at 1.20 Å, 1 P at 1.65 Å
N ×2 at 0.9027 0.1921 0.5086; neighbours 1 C at 1.21 Å, 1 P at 1.66 Å
N ×2 at 0.8912 0.3083 0.0803; neighbours 1 C at 1.20 Å, 1 P at 1.64 Å
N ×2 at 0.0750 0.8599 0.2133; neighbours 1 C at 1.21 Å, 1 P at 1.64 Å
Volume 147.2 Å³ per formula unit, formation energy 129 kJ/mol

C2P4N2Se3
Space group P2_1/c (No. 14), 44 atoms in the conventional cell
Cell: a = 13.817 Å, b = 6.349 Å, c = 11.806 Å, β = 109.26 °
P ×4 at 0.3992 0.4893 0.6387; neighbours 1 C at 1.80 Å, 1 P at 2.20 Å, 1 Se at 2.28 Å
P ×4 at 0.3572 0.7109 0.7583; neighbours 1 P at 2.20 Å, 2 Se at 2.24–2.26 Å
P ×4 at 0.1041 0.5248 0.6160; neighbours 1 C at 1.79 Å, 1 P at 2.20 Å, 1 Se at 2.27 Å
P ×4 at 0.1566 0.7673 0.9985; neighbours 1 P at 2.20 Å, 2 Se at 2.24–2.27 Å
C ×4 at 0.9679 0.2232 0.8383; neighbours 1 N at 1.16 Å, 1 P at 1.79 Å
C ×4 at 0.4795 0.8314 0.0925; neighbours 1 N at 1.16 Å, 1 P at 1.80 Å
Se ×4 at 0.2395 0.4886 0.7874; neighbours 2 P at 2.26 Å
Se ×4 at 0.2623 0.4839 0.4661; neighbours 2 P at 2.27 Å
Se ×4 at 0.7368 0.4529 0.8697; neighbours 2 P at 2.24 Å
N ×4 at 0.4617 0.2710 0.9343; neighbours 1 C at 1.16 Å
N ×4 at 0.9787 0.6583 0.1874; neighbours 1 C at 1.16 Å
Volume 244.4 Å³ per formula unit, formation energy 220 kJ/mol